## Crystal structures of LiSb3TeClO6 (calculated, from a machine-learned potential, ±7 meV/atom)

1) Cm, 284.0 Å³ per formula unit, relative energy 6 meV/atom
   Li: 2 Cl at 2.25 Å
   Sb: 4 O at 1.93–2.15 Å
   Te: 4 O at 2.02–2.13 Å
   Cl: 2 Li at 2.25 Å
   O: 0 to 2 Te at 2.02–2.13 Å, 1 to 3 Sb at 1.93–2.15 Å

2) Cm, 242.1 Å³ per formula unit, relative energy 0 meV/atom
   Li: 2 O at 1.82–2.00 Å
   Sb: 4 O at 1.95–2.18 Å
   Te: 4 O at 1.98–2.15 Å
   O: 0 to 2 Te at 1.98–2.15 Å, 1 to 3 Sb at 1.95–2.18 Å, 0 to 1 Li at 1.82–2.00 Å

## Crystal structures of LiSbF4

1) P2_13, 78.6 Å³ per formula unit, energy above the lowest 0 meV/atom; a = 6.798 Å
   Li: 4 F at 1.83 Å
   Sb: 3 F at 1.96 Å
   F: 1 Li at 1.83 Å, 0 to 1 Sb at 1.96 Å
2) P1, 92.0 Å³ per formula unit, energy above the lowest 62 meV/atom; a = 8.894 Å, b = 13.105 Å, c = 13.199 Å, α = 83.8 °, β = 86.9 °, γ = 74.3 °
   Li: 4 to 6 F at 1.77–2.37 Å
   Sb: 3 to 5 F at 1.89–2.35 Å
   F: 0 to 2 Sb at 1.89–2.35 Å, 0 to 2 Li at 1.77–2.37 Å

## Crystal structures of LiSbO2

1) C2/c, 60.5 Å³ per formula unit, relative energy 49 meV/atom
   Li: 4 O at 1.97–2.05 Å
   Sb: 4 O at 1.98–2.14 Å
   O: 2 Li at 1.97–2.05 Å, 2 Sb at 1.98–2.14 Å
2) P2_1/c, 59.0 Å³ per formula unit, relative energy 0 meV/atom
   Li: 4 O at 1.91–2.13 Å
   Li: 4 O at 1.91–2.14 Å
   Sb: 3 O at 1.88–2.00 Å
   Sb: 3 O at 1.88–2.00 Å
   O: 1 Sb at 1.88 Å, 3 Li at 1.91–1.95 Å
   O: 1 Sb at 1.88 Å, 3 Li at 1.91–1.95 Å
   O: 2 Sb at 2.00 Å, 1 Li at 2.14 Å
   O: 2 Sb at 2.00 Å, 1 Li at 2.13 Å